Crystal structures (calculated, ±0.05 eV/atom)

### Li4ZnP2S8
Space group P1 (No. 1), 45 atoms in the conventional cell
Cell: a = 6.305 Å, b = 7.739 Å, c = 18.180 Å, α = 89.73 °, β = 89.83 °, γ = 89.65 °
Li ×1; neighbours 4 S at 2.38–2.41 Å
Li ×1; neighbours 4 S at 2.36–2.41 Å
Li ×1; neighbours 4 S at 2.36–2.40 Å
Li ×1; neighbours 4 S at 2.37–2.41 Å
Li ×1; neighbours 4 S at 2.36–2.41 Å
Li ×1; neighbours 4 S at 2.36–2.42 Å
Li ×1; neighbours 4 S at 2.35–2.43 Å
Li ×1; neighbours 4 S at 2.32–2.41 Å
Li ×1; neighbours 4 S at 2.38–2.52 Å
Li ×1; neighbours 4 S at 2.39–2.58 Å
Li ×1; neighbours 4 S at 2.43–2.64 Å
Li ×1; neighbours 4 S at 2.40–2.53 Å
Zn ×1; neighbours 4 S at 2.32–2.38 Å
Zn ×1; neighbours 4 S at 2.33–2.38 Å
Zn ×1; neighbours 4 S at 2.32–2.41 Å
P ×1; neighbours 4 S at 1.99–2.09 Å
P ×1; neighbours 4 S at 2.02–2.08 Å
P ×1; neighbours 4 S at 2.04 Å
P ×1; neighbours 4 S at 2.03–2.06 Å
P ×1; neighbours 4 S at 2.04 Å
P ×1; neighbours 4 S at 2.00–2.08 Å
S ×1; neighbours 1 P at 1.99 Å, 2 Li at 2.40–2.41 Å
S ×1; neighbours 1 P at 2.05 Å, 1 Zn at 2.35 Å, 1 Li at 2.51 Å
S ×1; neighbours 1 P at 2.04 Å, 3 Li at 2.39–2.53 Å
S ×1; neighbours 1 P at 2.04 Å, 3 Li at 2.40–2.52 Å
S ×1; neighbours 1 P at 2.04 Å, 1 Zn at 2.38 Å, 1 Li at 2.39 Å
S ×1; neighbours 1 P at 2.00 Å, 2 Li at 2.38–2.50 Å
S ×1; neighbours 1 P at 2.05 Å, 1 Zn at 2.38 Å, 1 Li at 2.42 Å
S ×1; neighbours 1 P at 2.08 Å, 1 Zn at 2.41 Å, 2 Li at 2.43–2.64 Å
S ×1; neighbours 1 P at 2.04 Å, 3 Li at 2.39–2.53 Å
S ×1; neighbours 1 P at 2.04 Å, 3 Li at 2.39–2.51 Å
S ×1; neighbours 1 P at 2.04 Å, 1 Zn at 2.36 Å, 1 Li at 2.43 Å
S ×1; neighbours 1 P at 2.08 Å, 1 Zn at 2.39 Å, 2 Li at 2.41–2.58 Å
S ×1; neighbours 1 P at 2.05 Å, 3 Li at 2.38 Å
S ×1; neighbours 1 P at 2.04 Å, 1 Zn at 2.32 Å, 1 Li at 2.35 Å
S ×1; neighbours 1 P at 2.04 Å, 3 Li at 2.32–2.39 Å
S ×1; neighbours 1 P at 2.06 Å, 1 Zn at 2.33 Å, 1 Li at 2.38 Å
S ×1; neighbours 1 P at 2.06 Å, 1 Zn at 2.35 Å, 1 Li at 2.45 Å
S ×1; neighbours 1 P at 2.05 Å, 3 Li at 2.37–2.40 Å
S ×1; neighbours 1 P at 2.09 Å, 1 Zn at 2.36 Å, 2 Li at 2.41–2.47 Å
S ×1; neighbours 1 P at 2.02 Å, 1 Zn at 2.32 Å
S ×1; neighbours 1 P at 2.04 Å, 3 Li at 2.36–2.49 Å
S ×1; neighbours 1 P at 2.03 Å, 3 Li at 2.36–2.45 Å
S ×1; neighbours 1 P at 2.05 Å, 1 Zn at 2.35 Å, 1 Li at 2.39 Å
S ×1; neighbours 1 P at 2.04 Å, 3 Li at 2.34–2.43 Å
Volume 295.7 Å³ per formula unit, formation energy -0.961 eV/atom

---

### SrCa7Mn7TiO23
Space group Cm (No. 8), 78 atoms in the conventional cell
Cell: a = 10.640 Å, b = 10.612 Å, c = 7.496 Å, β = 90.07 °
Sr ×2; neighbours 11 O at 2.52–2.95 Å
Ca ×2; neighbours 11 O at 2.32–2.83 Å
Ca ×4; neighbours 11 O at 2.31–3.02 Å
Ca ×4; neighbours 12 O at 2.33–3.05 Å
Ca ×2; neighbours 11 O at 2.32–2.84 Å
Ca ×2; neighbours 12 O at 2.29–3.09 Å
Ti ×2; neighbours 5 O at 1.73–1.94 Å
Mn ×2; neighbours 5 O at 1.89–1.96 Å
Mn ×4; neighbours 6 O at 1.89–1.92 Å
Mn ×4; neighbours 6 O at 1.89–1.93 Å
Mn ×2; neighbours 6 O at 1.89 Å
Mn ×2; neighbours 6 O at 1.89–1.91 Å
O ×2; neighbours 1 Ti at 1.73 Å, 1 Mn at 1.96 Å, 3 Ca at 2.29–2.81 Å
O ×4; neighbours 2 Mn at 1.91 Å, 3 Ca at 2.31–3.02 Å, 1 Sr at 2.63 Å
O ×4; neighbours 2 Mn at 1.92 Å, 4 Ca at 2.33–3.00 Å
O ×2; neighbours 2 Mn at 1.91 Å, 3 Ca at 2.32–2.51 Å, 1 Sr at 2.95 Å
O ×2; neighbours 2 Mn at 1.89 Å, 4 Ca at 2.32–2.79 Å
O ×4; neighbours 1 Mn at 1.91 Å, 1 Ti at 1.94 Å, 3 Ca at 2.52–2.92 Å, 1 Sr at 2.82 Å
O ×4; neighbours 2 Mn at 1.92 Å, 3 Ca at 2.46–2.98 Å, 1 Sr at 2.85 Å
O ×4; neighbours 2 Mn at 1.89 Å, 3 Ca at 2.37–2.83 Å, 1 Sr at 2.52 Å
O ×4; neighbours 2 Mn at 1.89 Å, 3 Ca at 2.37–2.81 Å, 1 Sr at 2.52 Å
O ×4; neighbours 1 Ti at 1.90 Å, 1 Mn at 1.92 Å, 4 Ca at 2.42–3.09 Å
O ×4; neighbours 2 Mn at 1.89–1.92 Å, 4 Ca at 2.40–3.06 Å
O ×4; neighbours 2 Mn at 1.89 Å, 4 Ca at 2.39–2.84 Å
O ×4; neighbours 2 Mn at 1.89 Å, 4 Ca at 2.36–2.80 Å
Volume 423.2 Å³ per formula unit, formation energy -2.651 eV/atom

---

### Nd5GaTi4O17
Space group Pc (No. 7), 108 atoms in the conventional cell
Cell: a = 7.658 Å, b = 5.425 Å, c = 31.346 Å, β = 97.10 °
Nd ×2; neighbours 11 O at 2.26–3.31 Å
Nd ×2; neighbours 10 O at 2.30–3.04 Å
Nd ×2; neighbours 12 O at 2.39–3.33 Å
Nd ×2; neighbours 12 O at 2.37–3.29 Å
Nd ×2; neighbours 12 O at 2.30–3.24 Å
Nd ×2; neighbours 12 O at 2.34–3.31 Å
Nd ×2; neighbours 7 O at 2.29–2.46 Å
Nd ×2; neighbours 7 O at 2.29–2.45 Å
Nd ×2; neighbours 10 O at 2.36–3.26 Å
Nd ×2; neighbours 9 O at 2.36–3.22 Å
Ti ×2; neighbours 6 O at 1.81–2.19 Å
Ti ×2; neighbours 6 O at 1.81–2.18 Å
Ti ×2; neighbours 6 O at 1.79–2.13 Å
Ti ×2; neighbours 6 O at 1.76–2.25 Å
Ti ×2; neighbours 6 O at 1.83–2.19 Å
Ti ×2; neighbours 6 O at 1.83–2.20 Å
Ti ×2; neighbours 6 O at 1.92–2.00 Å
Ti ×2; neighbours 6 O at 1.82–2.18 Å
Ga ×2; neighbours 6 O at 1.93–2.02 Å
Ga ×2; neighbours 6 O at 1.89–2.21 Å
O ×2; neighbours 1 Ti at 1.94 Å, 1 Ga at 1.98 Å, 4 Nd at 2.36–3.08 Å
O ×2; neighbours 1 Ti at 1.94 Å, 1 Ga at 1.98 Å, 4 Nd at 2.37–3.13 Å
O ×2; neighbours 2 Ga at 1.98–2.02 Å, 4 Nd at 2.40–3.19 Å
O ×2; neighbours 1 Ti at 1.99 Å, 1 Ga at 2.02 Å, 4 Nd at 2.40–3.24 Å
O ×2; neighbours 1 Ti at 1.91 Å, 3 Nd at 2.40–2.47 Å
O ×2; neighbours 1 Ti at 1.87 Å, 3 Nd at 2.40–2.54 Å
O ×2; neighbours 2 Ti at 1.95–2.18 Å, 4 Nd at 2.40–3.29 Å
O ×2; neighbours 2 Ti at 1.92–2.19 Å, 4 Nd at 2.36–3.33 Å
O ×2; neighbours 1 Ti at 1.83 Å, 3 Nd at 2.41–2.46 Å
O ×2; neighbours 1 Ti at 1.84 Å, 3 Nd at 2.39–2.41 Å
O ×2; neighbours 1 Ti at 1.93 Å, 1 Ga at 1.99 Å, 3 Nd at 2.37–3.06 Å
O ×2; neighbours 2 Ti at 1.95 Å, 3 Nd at 2.40–3.04 Å
O ×2; neighbours 1 Ti at 1.76 Å, 2 Nd at 2.29–2.36 Å
O ×2; neighbours 1 Ti at 1.79 Å, 3 Nd at 2.29–3.19 Å
O ×2; neighbours 1 Ga at 1.95 Å, 1 Ti at 2.18 Å, 4 Nd at 2.34–3.26 Å
O ×2; neighbours 2 Ga at 1.93–2.21 Å, 4 Nd at 2.30–3.28 Å
O ×2; neighbours 2 Ti at 1.98–2.02 Å, 3 Nd at 2.41–3.22 Å
O ×2; neighbours 2 Ti at 1.99 Å, 3 Nd at 2.42–3.26 Å
O ×2; neighbours 2 Ti at 1.81–2.20 Å, 2 Nd at 2.53–2.76 Å
O ×2; neighbours 2 Ti at 1.81–2.19 Å, 2 Nd at 2.54–2.68 Å
O ×2; neighbours 1 Ti at 1.96 Å, 1 Ga at 2.03 Å, 3 Nd at 2.34–3.11 Å
O ×2; neighbours 2 Ti at 1.99 Å, 3 Nd at 2.37–3.13 Å
O ×2; neighbours 2 Ti at 1.90–2.04 Å, 2 Nd at 2.30–2.42 Å
O ×2; neighbours 1 Ga at 1.89 Å, 1 Ti at 2.00 Å, 2 Nd at 2.26–2.42 Å
O ×2; neighbours 2 Ti at 1.93–2.06 Å, 4 Nd at 2.45–3.24 Å
O ×2; neighbours 2 Ti at 2.00 Å, 4 Nd at 2.42–3.31 Å
O ×2; neighbours 2 Ti at 1.82–2.25 Å, 2 Nd at 2.54–2.68 Å
O ×2; neighbours 1 Ga at 1.91 Å, 1 Ti at 2.13 Å, 3 Nd at 2.46–3.31 Å
O ×2; neighbours 1 Ti at 1.83 Å, 3 Nd at 2.39–2.48 Å
O ×2; neighbours 1 Ti at 1.83 Å, 3 Nd at 2.38–2.53 Å
O ×2; neighbours 2 Ti at 1.95 Å, 2 Nd at 2.42–2.70 Å
O ×2; neighbours 2 Ti at 1.95–1.98 Å, 2 Nd at 2.46–2.72 Å
O ×2; neighbours 2 Ti at 1.90–2.00 Å, 2 Nd at 2.34–2.47 Å
O ×2; neighbours 2 Ti at 1.88–2.00 Å, 2 Nd at 2.34–2.51 Å
Volume 323.1 Å³ per formula unit, formation energy -3.520 eV/atom

---

### GaH3NBr3
Space group Pbca (No. 61), 128 atoms in the conventional cell
Cell: a = 11.442 Å, b = 11.965 Å, c = 19.163 Å
Ga ×8; neighbours 1 N at 1.98 Å, 3 Br at 2.29 Å
Ga ×8; neighbours 1 N at 1.98 Å, 3 Br at 2.30 Å
H ×8; neighbours 1 N at 1.02 Å
H ×8; neighbours 1 N at 1.02 Å
H ×8; neighbours 1 N at 1.02 Å
H ×8; neighbours 1 N at 1.02 Å
H ×8; neighbours 1 N at 1.02 Å
H ×8; neighbours 1 N at 1.02 Å
Br ×8; neighbours 1 Ga at 2.31 Å
Br ×8; neighbours 1 Ga at 2.29 Å
Br ×8; neighbours 1 Ga at 2.31 Å
Br ×8; neighbours 1 Ga at 2.31 Å
Br ×8; neighbours 1 Ga at 2.31 Å
Br ×8; neighbours 1 Ga at 2.30 Å
N ×8; neighbours 3 H at 1.02 Å, 1 Ga at 1.98 Å
N ×8; neighbours 3 H at 1.02 Å, 1 Ga at 1.98 Å
Volume 164.0 Å³ per formula unit, formation energy -0.775 eV/atom

---

### CoFePO5
Space group Pnma (No. 62), 32 atoms in the conventional cell
Cell: a = 7.237 Å, b = 6.430 Å, c = 7.401 Å
Fe ×4; neighbours 6 O at 1.88–2.27 Å
Co ×4; neighbours 6 O at 2.05–2.17 Å
P ×4; neighbours 4 O at 1.51–1.54 Å
O ×4; neighbours 2 Fe at 1.88–2.08 Å, 2 Co at 2.07 Å
O ×4; neighbours 1 P at 1.54 Å, 2 Co at 2.17 Å, 1 Fe at 2.27 Å
O ×4; neighbours 1 P at 1.51 Å, 1 Fe at 1.90 Å
O ×8; neighbours 1 P at 1.54 Å, 1 Fe at 2.02 Å, 1 Co at 2.05 Å
Volume 86.1 Å³ per formula unit, formation energy -2.044 eV/atom

---

### MgFe4H4O8
Space group C2 (No. 5), 34 atoms in the conventional cell
Cell: a = 15.373 Å, b = 3.022 Å, c = 9.972 Å, β = 129.29 °
Mg ×2; neighbours 6 O at 2.01–2.12 Å
Fe ×4; neighbours 6 O at 2.01–2.34 Å
Fe ×4; neighbours 6 O at 1.93–2.14 Å
H ×4; neighbours 1 O at 0.96 Å
H ×4; neighbours 1 O at 0.96 Å
O ×4; neighbours 1 H at 0.96 Å, 3 Fe at 2.03–2.16 Å
O ×4; neighbours 1 H at 0.96 Å, 3 Fe at 2.05–2.14 Å
O ×4; neighbours 3 Fe at 1.93–2.34 Å, 1 Mg at 2.01 Å
O ×4; neighbours 3 Fe at 2.01–2.29 Å, 2 Mg at 2.06–2.12 Å
Volume 179.2 Å³ per formula unit, formation energy -1.500 eV/atom

---

### Li2SnV3O8
Space group P1 (No. 1), 56 atoms in the conventional cell
Cell: a = 8.254 Å, b = 8.397 Å, c = 8.411 Å, α = 89.57 °, β = 89.50 °, γ = 89.75 °
Li ×1; neighbours 6 O at 2.03–2.25 Å
Li ×1; neighbours 4 O at 1.91–1.98 Å
Li ×1; neighbours 4 O at 1.88–1.95 Å
Li ×1; neighbours 6 O at 2.02–2.23 Å
Li ×1; neighbours 6 O at 2.02–2.19 Å
Li ×1; neighbours 4 O at 1.91–1.96 Å
Li ×1; neighbours 4 O at 1.95 Å
Li ×1; neighbours 6 O at 2.05–2.20 Å
V ×1; neighbours 6 O at 1.72–2.16 Å, 2 V at 2.77–2.84 Å
V ×1; neighbours 6 O at 1.90–2.10 Å, 2 V at 2.78–2.84 Å
V ×1; neighbours 6 O at 1.89–2.09 Å, 2 V at 2.77–2.80 Å
V ×1; neighbours 6 O at 1.89–2.08 Å, 2 V at 2.76–2.81 Å
V ×1; neighbours 6 O at 1.86–2.14 Å, 2 V at 2.43–2.53 Å
V ×1; neighbours 6 O at 1.84–2.11 Å, 2 V at 2.53 Å
V ×1; neighbours 6 O at 1.72–2.15 Å, 2 V at 2.76–2.83 Å
V ×1; neighbours 6 O at 1.89–2.08 Å, 2 V at 2.81–2.83 Å
V ×1; neighbours 6 O at 1.86–2.15 Å, 2 V at 2.43–2.53 Å
V ×1; neighbours 6 O at 1.89–2.08 Å, 2 V at 2.77 Å
V ×1; neighbours 6 O at 1.90–2.11 Å, 2 V at 2.80 Å
V ×1; neighbours 6 O at 1.72–2.15 Å, 2 V at 2.77–2.81 Å
Sn ×1; neighbours 4 O at 1.94–1.98 Å
Sn ×1; neighbours 4 O at 1.94–1.98 Å
Sn ×1; neighbours 4 O at 1.94–1.97 Å
Sn ×1; neighbours 4 O at 1.94–1.97 Å
O ×1; neighbours 2 V at 1.72–2.08 Å, 2 Li at 1.95–2.25 Å
O ×1; neighbours 2 V at 1.89 Å, 2 Li at 1.91–2.06 Å
O ×1; neighbours 3 V at 1.94–2.04 Å, 1 Li at 1.95 Å
O ×1; neighbours 2 V at 1.87–1.90 Å, 2 Li at 1.90–2.19 Å
O ×1; neighbours 1 Sn at 1.94 Å, 2 V at 2.05 Å, 1 Li at 2.05 Å
O ×1; neighbours 1 Sn at 1.98 Å, 3 V at 2.09–2.11 Å
O ×1; neighbours 1 Sn at 1.95 Å, 2 V at 2.01–2.13 Å, 1 Li at 2.03 Å
O ×1; neighbours 1 Sn at 1.95 Å, 2 V at 2.02–2.07 Å, 1 Li at 2.10 Å
O ×1; neighbours 1 Sn at 1.95 Å, 2 V at 2.01–2.10 Å, 1 Li at 2.09 Å
O ×1; neighbours 1 Sn at 1.94 Å, 1 Li at 2.02 Å, 2 V at 2.07–2.10 Å
O ×1; neighbours 1 Sn at 1.98 Å, 3 V at 2.07–2.16 Å
O ×1; neighbours 1 Sn at 1.94 Å, 1 Li at 2.03 Å, 2 V at 2.04–2.14 Å
O ×1; neighbours 2 V at 1.86 Å, 2 Li at 1.93–2.14 Å
O ×1; neighbours 1 Li at 1.88 Å, 3 V at 1.92–1.96 Å
O ×1; neighbours 2 V at 1.89 Å, 2 Li at 1.90–2.12 Å
O ×1; neighbours 2 V at 1.72–2.08 Å, 2 Li at 1.98–2.23 Å
O ×1; neighbours 2 V at 1.84–1.89 Å, 2 Li at 1.95–2.19 Å
O ×1; neighbours 2 V at 1.86 Å, 2 Li at 1.91–2.10 Å
O ×1; neighbours 1 Li at 1.92 Å, 3 V at 1.93–2.04 Å
O ×1; neighbours 2 V at 1.87–1.92 Å, 2 Li at 1.95–2.13 Å
O ×1; neighbours 1 Sn at 1.95 Å, 1 Li at 2.06 Å, 2 V at 2.07 Å
O ×1; neighbours 1 Sn at 1.97 Å, 3 V at 2.08–2.15 Å
O ×1; neighbours 1 Sn at 1.95 Å, 2 V at 2.01–2.06 Å, 1 Li at 2.07 Å
O ×1; neighbours 1 Sn at 1.95 Å, 2 V at 2.02–2.08 Å, 1 Li at 2.06 Å
O ×1; neighbours 1 Sn at 1.94 Å, 1 Li at 2.05 Å, 2 V at 2.06–2.11 Å
O ×1; neighbours 1 Sn at 1.95 Å, 2 V at 2.02–2.07 Å, 1 Li at 2.05 Å
O ×1; neighbours 1 Sn at 1.97 Å, 3 V at 2.07–2.15 Å
O ×1; neighbours 1 Sn at 1.94 Å, 1 Li at 2.02 Å, 2 V at 2.04 Å
O ×1; neighbours 2 V at 1.88–1.90 Å, 2 Li at 1.92–2.21 Å
O ×1; neighbours 3 V at 1.93–2.04 Å, 1 Li at 1.95 Å
O ×1; neighbours 2 V at 1.89 Å, 2 Li at 1.95–2.10 Å
O ×1; neighbours 2 V at 1.72–2.08 Å, 2 Li at 1.96–2.20 Å
Volume 145.7 Å³ per formula unit, formation energy -2.359 eV/atom

---

### GdYRu2
Space group Fm-3m (No. 225), 16 atoms in the conventional cell
Cell: a = 6.784 Å
Gd ×4; neighbours 8 Ru at 2.94 Å, 6 Y at 3.39 Å, 12 Gd at 4.80 Å
Y ×4; neighbours 8 Ru at 2.94 Å, 6 Gd at 3.39 Å
Ru ×8; neighbours 4 Y at 2.94 Å, 4 Gd at 2.94 Å, 6 Ru at 3.39 Å
Volume 78.1 Å³ per formula unit, formation energy -0.221 eV/atom